# Coordination of Cd by Se alone, 184 crystal sites (computed, machine-learned potential)

{"neighbours": "4", "share": "86%"}
{"neighbours": "6", "share": "9%"}
{"neighbours": "5", "share": "4%"}
{"neighbours": "other", "share": "1%"}


# Lowest-energy products of mixtures of solids, 0 K

3 CdSe + 2 Tm ⟶ 3 Cd + Tm2Se3
Formation energies (eV): CdSe -1.506; Tm 0.000; Cd 0.000; Tm2Se3 -10.667.
ΔE = 3×(0.000) + 1×(-10.667) − 3×(-1.506) − 2×(0.000) ≈ -6.15 ± 0.3 eV

InI3 + CaI2: no products of lower energy found

Rh2S3 + 3 Mg ⟶ 2 Rh + 3 MgS
Formation energies (eV): Rh2S3 -2.91; Mg 0.00; Rh 0.00; MgS -3.49.
ΔE = 2×(0.00) + 3×(-3.49) − 1×(-2.91) − 3×(0.00) = -7.56 ± 0.3 eV


# CdSe polymorphs (±0.3 kcal/mol)

A) P6_3mc, 55.8 Å³ per formula unit, relative energy 0.0 kcal/mol; a = 4.290 Å, c = 6.998 Å
   Cd (0.667, 0.333, 0.500): 4 Se at 2.62 Å
   Se (0.667, 0.333, 0.876): 4 Cd at 2.62 Å

B) F-43m, 55.7 Å³ per formula unit, relative energy 0.0 kcal/mol; a = 6.063 Å
   Cd (0.000, 0.000, 0.000): 4 Se at 2.63 Å
   Se (0.750, 0.250, 0.750): 4 Cd at 2.63 Å

C) Fm-3m, 44.4 Å³ per formula unit, relative energy 4.3 kcal/mol; a = 5.622 Å
   Cd (0.500, 0.500, 0.000): 6 Se at 2.81 Å
   Se (0.500, 0.500, 0.500): 6 Cd at 2.81 Å


# Solid-state reactions, energies at 0 K

3 CdSe + 2 GaI3 -> 3 CdI2 + Ga2Se3   -0.92 ± 0.4 eV
2 Cs2Te + ZrF4 -> 4 CsF + ZrTe2   1.14 ± 0.3 eV
3 SrCl2 + 2 GdBr3 -> 3 SrBr2 + 2 GdCl3   -0.29 ± 0.12 eV
3 KI + LuN -> K3N + LuI3   10.38 ± 0.3 eV
Cs2O + CdS -> Cs2S + CdO   -1.29 ± 0.11 eV
3 KF + LaI3 -> 3 KI + LaF3   -3.45 ± 0.07 eV
2 AgBr + BaI2 -> 2 AgI + BaBr2   -0.77 ± 0.05 eV
2 AlBr3 + Lu2S3 -> Al2S3 + 2 LuBr3   -0.54 ± 0.3 eV